# Crystal structures (calculated, from a machine-learned potential, ±1.2 kcal/mol per atom)

Ba14V4U2S25O
Space group I422 (No. 97), 92 atoms in the conventional cell
Cell: a = 16.067 Å, c = 9.516 Å
Ba ×8 at 0.2127 0.0000 0.0000; neighbours 8 S at 3.23–3.41 Å, 1 O at 3.42 Å
Ba ×8 at 0.2049 0.0000 0.5000; neighbours 9 S at 3.29–3.49 Å
Ba ×4 at 0.5000 0.0000 0.5000; neighbours 12 S at 3.41–3.97 Å
Ba ×8 at 0.7132 0.2132 0.2500; neighbours 8 S at 3.01–3.41 Å
U ×4 at 0.5000 0.5000 0.7235; neighbours 1 O at 2.13 Å, 5 S at 2.63–2.68 Å
V ×8 at 0.6245 0.1245 0.7500; neighbours 4 S at 2.19 Å
S ×16 at 0.6752 0.1717 0.5513; neighbours 1 V at 2.19 Å, 5 Ba at 3.01–3.97 Å
S ×16 at 0.5099 0.8477 0.7504; neighbours 1 V at 2.21 Å, 5 Ba at 3.23–3.42 Å
S ×16 at 0.6137 0.6214 0.7385; neighbours 1 U at 2.68 Å, 5 Ba at 3.10–3.49 Å
S ×2 at 0.0000 0.0000 0.5000; neighbours 2 U at 2.63 Å, 4 Ba at 3.29 Å
O ×2 at 0.0000 0.0000 0.0000; neighbours 2 U at 2.13 Å, 4 Ba at 3.42 Å
Volume 1228.2 Å³ per formula unit, formation energy -2195 kcal/mol

Tb2PtAl3
Space group R-3m (No. 166), 18 atoms in the conventional cell
Cell: a = 5.484 Å, c = 13.212 Å
Tb ×6 at 0.6667 0.3333 0.7076; neighbours 9 Al at 3.17–3.21 Å, 3 Pt at 3.21 Å, 4 Tb at 3.32–3.35 Å
Al ×9 at 0.6667 0.8333 0.8333; neighbours 2 Pt at 2.71 Å, 4 Al at 2.74 Å, 6 Tb at 3.17–3.21 Å
Pt ×3 at 0.3333 0.6667 0.6667; neighbours 6 Al at 2.71 Å, 6 Tb at 3.21 Å
Volume 114.7 Å³ per formula unit, formation energy -114 kcal/mol
Same arrangement of atoms: Li2Cu3Ge, Zr2CrCo3, MgLa2Al3, Zr2VCo3

Rb2Tb10C4Br19
Space group Pbcn (No. 60), 140 atoms in the conventional cell
Cell: a = 12.597 Å, b = 22.961 Å, c = 14.253 Å
Rb ×4 at 0.0000 0.7289 0.7500; neighbours 9 Br at 3.53–3.85 Å
Rb ×4 at 0.0000 0.0000 0.5000; neighbours 10 Br at 3.53–4.06 Å
Tb ×8 at 0.1182 0.5205 0.3132; neighbours 2 C at 2.46–2.51 Å, 5 Br at 2.75–3.09 Å
Tb ×8 at 0.3694 0.7349 0.5831; neighbours 1 C at 2.18 Å, 5 Br at 2.78–3.00 Å
Tb ×8 at 0.1021 0.6740 0.3135; neighbours 4 C at 2.56–2.60 Å, 4 Br at 2.92–3.04 Å
Tb ×8 at 0.3870 0.3297 0.3174; neighbours 2 C at 2.48 Å, 5 Br at 2.81–3.06 Å
Tb ×8 at 0.6337 0.9110 0.9173; neighbours 1 C at 2.20 Å, 5 Br at 2.78–2.97 Å
C ×8 at 0.9680 0.2419 0.7915; neighbours 1 C at 1.43 Å, 5 Tb at 2.18–2.60 Å
C ×8 at 0.9681 0.5912 0.2919; neighbours 1 C at 1.44 Å, 5 Tb at 2.20–2.58 Å
Br ×8 at 0.7384 0.2479 0.6023; neighbours 3 Tb at 2.83–3.00 Å, 1 Rb at 3.69 Å
Br ×8 at 0.2669 0.8434 0.1707; neighbours 2 Tb at 2.78–2.87 Å, 1 Rb at 3.56 Å
Br ×8 at 0.7675 0.9932 0.8368; neighbours 2 Tb at 2.78–2.86 Å, 1 Rb at 3.74 Å
Br ×8 at 0.2695 0.3238 0.6603; neighbours 3 Tb at 2.86–3.04 Å, 1 Rb at 3.85 Å
Br ×8 at 0.5097 0.6534 0.5029; neighbours 2 Tb at 2.82–2.90 Å, 1 Rb at 3.53 Å
Br ×8 at 0.7467 0.5732 0.5954; neighbours 3 Tb at 2.97–3.06 Å, 1 Rb at 3.78 Å
Br ×8 at 0.2510 0.0958 0.4090; neighbours 2 Tb at 2.75–2.92 Å, 1 Rb at 4.06 Å
Br ×4 at 0.0000 0.5753 0.7500; neighbours 2 Tb at 2.81 Å, 1 Rb at 3.53 Å
Br ×8 at 0.5008 0.1752 0.5061; neighbours 3 Tb at 2.89–3.04 Å, 1 Rb at 3.69 Å
Br ×4 at 0.0000 0.0734 0.7500; neighbours 2 Tb at 2.81 Å, 2 Rb at 3.94 Å
Br ×4 at 0.5000 0.0000 0.5000; neighbours 4 Tb at 2.90–3.09 Å
Volume 1030.6 Å³ per formula unit, formation energy -1471 kcal/mol

MgSnS3O12
Space group R3 (No. 146), 102 atoms in the conventional cell
Cell: a = 8.271 Å, c = 22.463 Å
Mg ×3 at 0.6667 0.3333 0.6844; neighbours 6 O at 2.03 Å
Mg ×3 at 0.0000 0.0000 0.8581; neighbours 6 O at 2.03 Å
Sn ×3 at 0.6667 0.3333 0.9853; neighbours 6 O at 2.02 Å
Sn ×3 at 0.3333 0.6667 0.8129; neighbours 6 O at 2.02 Å
S ×9 at 0.6252 0.6661 0.9182; neighbours 4 O at 1.44–1.50 Å
S ×9 at 0.2861 0.2908 0.7506; neighbours 4 O at 1.44–1.51 Å
O ×9 at 0.5559 0.7419 0.9625; neighbours 1 S at 1.44 Å, 1 Mg at 2.04 Å
O ×9 at 0.1998 0.2036 0.8061; neighbours 1 S at 1.44 Å, 1 Mg at 2.04 Å
O ×9 at 0.7677 0.9073 0.7028; neighbours 1 S at 1.51 Å, 1 Sn at 2.03 Å
O ×9 at 0.1143 0.4730 0.8599; neighbours 1 S at 1.50 Å, 1 Sn at 2.02 Å
O ×9 at 0.7471 0.1777 0.7326; neighbours 1 S at 1.44 Å, 1 Mg at 2.03 Å
O ×9 at 0.9559 0.1769 0.9093; neighbours 1 S at 1.44 Å, 1 Mg at 2.03 Å
O ×9 at 0.5750 0.4700 0.9335; neighbours 1 S at 1.50 Å, 1 Sn at 2.02 Å
O ×9 at 0.3651 0.4966 0.7551; neighbours 1 S at 1.49 Å, 1 Sn at 2.03 Å
Volume 221.8 Å³ per formula unit, formation energy -722 kcal/mol
Same arrangement of atoms: MgTiS3O12, ZnSnS3O12

PbVPO7
Space group P2_1/c (No. 14), 80 atoms in the conventional cell
Cell: a = 10.821 Å, b = 9.897 Å, c = 10.311 Å, β = 94.61 °
V ×4 at 0.9862 0.4021 0.2540; neighbours 4 O at 1.61–1.85 Å
V ×4 at 0.5525 0.0844 0.2162; neighbours 6 O at 1.65–2.23 Å
P ×4 at 0.8533 0.1391 0.3156; neighbours 4 O at 1.51–1.56 Å
P ×4 at 0.4665 0.2958 0.4089; neighbours 4 O at 1.50–1.56 Å
Pb ×4 at 0.3545 0.9498 0.4003; neighbours 8 O at 2.35–2.97 Å
Pb ×4 at 0.7606 0.4362 0.4848; neighbours 8 O at 2.43–3.08 Å
O ×4 at 0.0387 0.4317 0.4014; neighbours 1 V at 1.61 Å, 1 Pb at 2.72 Å
O ×4 at 0.8462 0.4682 0.2381; neighbours 1 V at 1.65 Å, 2 Pb at 2.51–2.79 Å
O ×4 at 0.0910 0.4966 0.1538; neighbours 1 P at 1.56 Å, 1 V at 1.85 Å
O ×4 at 0.9581 0.2181 0.2523; neighbours 1 P at 1.56 Å, 1 V at 1.85 Å
O ×4 at 0.1793 0.2289 0.0896; neighbours 1 O at 1.21 Å, 1 Pb at 3.08 Å
O ×4 at 0.2337 0.2632 0.1910; neighbours 1 O at 1.21 Å
O ×4 at 0.5761 0.0140 0.3615; neighbours 1 V at 1.65 Å, 2 Pb at 2.54 Å
O ×4 at 0.4041 0.0513 0.1821; neighbours 1 V at 1.65 Å, 2 Pb at 2.56–2.64 Å
O ×4 at 0.5359 0.2672 0.2845; neighbours 1 P at 1.56 Å, 1 V at 1.96 Å, 1 Pb at 2.94 Å
O ×4 at 0.6076 0.9288 0.1150; neighbours 1 P at 1.55 Å, 1 V at 1.98 Å, 1 Pb at 2.59 Å
O ×4 at 0.5683 0.1823 0.0231; neighbours 1 P at 1.56 Å, 1 V at 2.23 Å, 2 Pb at 2.45–2.87 Å
O ×4 at 0.8155 0.2005 0.4401; neighbours 1 P at 1.51 Å, 2 Pb at 2.46–2.97 Å
O ×4 at 0.7455 0.1316 0.2093; neighbours 1 P at 1.54 Å, 1 V at 2.15 Å, 1 Pb at 2.43 Å
O ×4 at 0.3811 0.1827 0.4401; neighbours 1 P at 1.50 Å, 1 Pb at 2.35 Å
Volume 137.6 Å³ per formula unit, formation energy -458 kcal/mol

Cu2FeS2
Space group Cm (No. 8), 40 atoms in the conventional cell
Cell: a = 13.401 Å, b = 7.733 Å, c = 7.741 Å, β = 125.26 °
Fe ×2 at 0.4167 0.0000 0.5832; neighbours 3 S at 2.31 Å, 3 Fe at 2.57–2.59 Å
Fe ×4 at 0.5839 0.8321 0.5840; neighbours 3 S at 2.31 Å, 3 Fe at 2.57–2.60 Å
Fe ×2 at 0.4177 0.0000 0.2528; neighbours 3 S at 2.31 Å, 3 Fe at 2.57 Å
Cu ×4 at 0.8682 0.2636 0.8683; neighbours 4 S at 2.25–2.36 Å
Cu ×2 at 0.3668 0.5000 0.1329; neighbours 4 S at 2.22–2.37 Å
Cu ×2 at 0.6313 0.5000 0.8683; neighbours 4 S at 2.25–2.36 Å
Cu ×2 at 0.6315 0.5000 0.3930; neighbours 4 S at 2.24–2.36 Å
Cu ×4 at 0.1328 0.7341 0.1328; neighbours 4 S at 2.22–2.38 Å
Cu ×2 at 0.3669 0.5000 0.6009; neighbours 4 S at 2.22–2.37 Å
S ×2 at 0.2414 0.0000 0.2408; neighbours 2 Fe at 2.31 Å, 4 Cu at 2.36–2.37 Å
S ×4 at 0.4997 0.7415 0.2409; neighbours 2 Fe at 2.31 Å, 4 Cu at 2.36 Å
S ×2 at 0.7588 0.0000 0.7589; neighbours 2 Fe at 2.31 Å, 4 Cu at 2.36 Å
S ×4 at 0.4997 0.2586 0.7587; neighbours 2 Fe at 2.31 Å, 4 Cu at 2.36 Å
S ×2 at 0.7489 0.5000 0.7481; neighbours 4 Cu at 2.24 Å
S ×2 at 0.2499 0.5000 0.2500; neighbours 4 Cu at 2.22 Å
Volume 81.9 Å³ per formula unit, formation energy -33 kcal/mol

KNa2AlH6
Space group P2_1 (No. 4), 20 atoms in the conventional cell
Cell: a = 6.710 Å, b = 4.542 Å, c = 11.140 Å, β = 93.83 °
K ×2 at 0.6067 0.5627 0.2915; neighbours 8 H at 2.62–3.47 Å
Na ×2 at 0.8825 0.4527 0.7248; neighbours 4 H at 2.16–2.58 Å
Na ×2 at 0.1709 0.3816 0.0475; neighbours 7 H at 2.17–2.96 Å
Al ×2 at 0.0987 0.5644 0.5051; neighbours 2 H at 1.65 Å
H ×2 at 0.3779 0.8117 0.0218; neighbours 2 Na at 2.43–2.96 Å, 1 K at 3.47 Å
H ×2 at 0.2217 0.5661 0.6398; neighbours 1 Al at 1.66 Å, 1 Na at 2.58 Å, 2 K at 2.62–2.65 Å
H ×2 at 0.5875 0.2286 0.0316; neighbours 2 Na at 2.47–2.90 Å, 1 K at 3.26 Å
H ×2 at 0.7269 0.0973 0.5921; neighbours 1 Al at 1.65 Å, 1 Na at 2.38 Å, 1 K at 2.67 Å
H ×2 at 0.0489 0.1974 0.8757; neighbours 3 Na at 2.20–2.27 Å, 1 K at 3.12 Å
H ×2 at 0.6426 0.6478 0.8173; neighbours 2 Na at 2.16 Å, 2 K at 2.75–3.33 Å
Volume 169.4 Å³ per formula unit, formation energy -27 kcal/mol

AgNb2PS10
Space group C2/c (No. 15), 112 atoms in the conventional cell
Cell: a = 23.799 Å, b = 7.800 Å, c = 12.862 Å, β = 94.65 °
Nb ×8 at 0.8622 0.0711 0.2879; neighbours 8 S at 2.47–2.65 Å, 1 Nb at 2.86 Å
Nb ×8 at 0.6394 0.5547 0.5038; neighbours 8 S at 2.46–2.66 Å, 1 Nb at 2.86 Å
Ag ×8 at 0.9434 0.5158 0.9026; neighbours 6 S at 2.54–3.13 Å
P ×8 at 0.5968 0.1084 0.8635; neighbours 4 S at 2.01–2.07 Å
S ×8 at 0.9356 0.1463 0.1503; neighbours 1 P at 2.07 Å, 2 Nb at 2.65 Å
S ×8 at 0.7886 0.9475 0.6313; neighbours 1 S at 2.05 Å, 2 Nb at 2.54–2.56 Å
S ×8 at 0.8491 0.3824 0.0054; neighbours 1 P at 2.04 Å, 1 Nb at 2.57 Å, 1 Ag at 2.89 Å
S ×8 at 0.8605 0.5929 0.7690; neighbours 1 P at 2.06 Å, 1 Ag at 2.58 Å, 1 Nb at 2.63 Å
S ×8 at 0.9377 0.8785 0.9368; neighbours 1 S at 2.05 Å, 2 Nb at 2.46–2.55 Å, 1 Ag at 2.87 Å
S ×8 at 0.9573 0.5865 0.1233; neighbours 1 P at 2.01 Å, 2 Ag at 2.54–2.88 Å
S ×8 at 0.7110 0.6437 0.0934; neighbours 1 S at 2.02 Å, 2 Nb at 2.47–2.51 Å
S ×8 at 0.7149 0.6027 0.6427; neighbours 1 S at 2.02 Å, 2 Nb at 2.46–2.50 Å
S ×8 at 0.6564 0.6509 0.8559; neighbours 1 S at 2.05 Å, 2 Nb at 2.55 Å
S ×8 at 0.9359 0.1180 0.8717; neighbours 1 S at 2.05 Å, 2 Nb at 2.47–2.55 Å, 1 Ag at 3.13 Å
Volume 297.5 Å³ per formula unit, formation energy -209 kcal/mol